Crystal structures (calculated, machine-learned potential, ±0.03 eV/atom)

### CuCS
Space group C2/m (No. 12), 24 atoms in the conventional cell
Cell: a = 14.284 Å, b = 3.151 Å, c = 8.529 Å, β = 102.64 °
Cu ×4; neighbours 3 C at 1.95–2.01 Å, 3 Cu at 2.67–3.15 Å
Cu ×4; neighbours 3 C at 2.01–2.04 Å, 1 S at 2.36 Å
C ×4; neighbours 1 S at 1.59 Å, 3 Cu at 1.95–2.04 Å
C ×4; neighbours 1 S at 1.57 Å, 3 Cu at 2.01 Å
S ×4; neighbours 1 C at 1.59 Å, 1 Cu at 2.36 Å
S ×4; neighbours 1 C at 1.57 Å
Volume 46.8 Å³ per formula unit, formation energy 0.673 eV/atom

---

### Na2MnCPO7
Space group P1 (No. 1), 48 atoms in the conventional cell
Cell: a = 8.087 Å, b = 8.295 Å, c = 8.982 Å, α = 89.87 °, β = 88.49 °, γ = 78.61 °
Na ×1; neighbours 6 O at 2.22–2.84 Å
Na ×1; neighbours 7 O at 2.23–2.87 Å
Na ×1; neighbours 7 O at 2.20–2.82 Å
Na ×1; neighbours 6 O at 2.21–2.49 Å
Na ×1; neighbours 6 O at 2.18–2.66 Å
Na ×1; neighbours 6 O at 2.21–2.57 Å
Na ×1; neighbours 7 O at 2.23–2.86 Å
Na ×1; neighbours 6 O at 2.33–2.71 Å
Mn ×1; neighbours 6 O at 1.91–2.24 Å
Mn ×1; neighbours 6 O at 1.89–2.39 Å
Mn ×1; neighbours 6 O at 1.92–2.23 Å
Mn ×1; neighbours 6 O at 1.90–2.23 Å
P ×1; neighbours 4 O at 1.51–1.56 Å
P ×1; neighbours 4 O at 1.52–1.56 Å
P ×1; neighbours 4 O at 1.52–1.57 Å
P ×1; neighbours 4 O at 1.52–1.55 Å
C ×1; neighbours 3 O at 1.26–1.32 Å
C ×1; neighbours 3 O at 1.23–1.32 Å
C ×1; neighbours 3 O at 1.25–1.33 Å
C ×1; neighbours 3 O at 1.24–1.32 Å
O ×1; neighbours 1 C at 1.25 Å, 2 Na at 2.20–2.22 Å
O ×1; neighbours 1 C at 1.24 Å, 2 Na at 2.21–2.23 Å
O ×1; neighbours 1 C at 1.32 Å, 1 Mn at 1.94 Å, 2 Na at 2.33–2.36 Å
O ×1; neighbours 1 C at 1.32 Å, 1 Mn at 1.94 Å, 3 Na at 2.39–2.71 Å
O ×1; neighbours 1 C at 1.27 Å, 2 Na at 2.30–2.31 Å, 1 Mn at 2.39 Å
O ×1; neighbours 1 C at 1.30 Å, 1 Mn at 2.24 Å, 3 Na at 2.30–2.56 Å
O ×1; neighbours 1 P at 1.54 Å, 1 Mn at 1.94 Å, 1 Na at 2.44 Å
O ×1; neighbours 1 P at 1.54 Å, 1 Mn at 1.96 Å, 1 Na at 2.50 Å
O ×1; neighbours 1 P at 1.53 Å, 1 Mn at 1.95 Å, 2 Na at 2.77–2.82 Å
O ×1; neighbours 1 P at 1.54 Å, 1 Mn at 1.95 Å, 2 Na at 2.75 Å
O ×1; neighbours 1 P at 1.56 Å, 1 Mn at 1.93 Å, 2 Na at 2.47–2.84 Å
O ×1; neighbours 1 P at 1.53 Å, 1 Mn at 2.18 Å, 2 Na at 2.36–2.44 Å
O ×1; neighbours 1 P at 1.52 Å, 1 Mn at 2.11 Å, 2 Na at 2.31–2.38 Å
O ×1; neighbours 1 P at 1.56 Å, 1 Mn at 1.95 Å, 2 Na at 2.49–2.87 Å
O ×1; neighbours 1 P at 1.57 Å, 1 Mn at 1.89 Å, 2 Na at 2.66–2.70 Å
O ×1; neighbours 1 P at 1.51 Å, 1 Mn at 2.07 Å, 1 Na at 2.31 Å
O ×1; neighbours 1 P at 1.52 Å, 1 Mn at 2.17 Å, 2 Na at 2.29–2.51 Å
O ×1; neighbours 1 P at 1.55 Å, 1 Mn at 1.91 Å, 1 Na at 2.57 Å
O ×1; neighbours 1 P at 1.52 Å, 1 Mn at 1.96 Å, 1 Na at 2.52 Å
O ×1; neighbours 1 P at 1.53 Å, 1 Mn at 1.95 Å, 1 Na at 2.35 Å
O ×1; neighbours 1 P at 1.54 Å, 1 Mn at 1.94 Å, 2 Na at 2.43–2.86 Å
O ×1; neighbours 1 P at 1.53 Å, 1 Mn at 2.02 Å, 2 Na at 2.48–2.67 Å
O ×1; neighbours 1 C at 1.27 Å, 1 Na at 2.18 Å, 1 Mn at 2.23 Å
O ×1; neighbours 1 C at 1.28 Å, 1 Mn at 2.23 Å, 2 Na at 2.24–2.34 Å
O ×1; neighbours 1 C at 1.32 Å, 1 Mn at 1.90 Å, 1 Na at 2.34 Å
O ×1; neighbours 1 C at 1.33 Å, 1 Mn at 1.92 Å, 2 Na at 2.39–2.42 Å
O ×1; neighbours 1 C at 1.26 Å, 3 Na at 2.23–2.38 Å
O ×1; neighbours 1 C at 1.23 Å, 2 Na at 2.21–2.33 Å
Volume 147.6 Å³ per formula unit, formation energy −2.187 eV/atom